# Relaxed crystal structures (calculated, ±3 kJ/mol per atom)

### GdSiO3
Space group Pm-3m (No. 221), 5 atoms in the conventional cell
Cell: a = 3.660 Å
Gd ×1 at 0.5000 0.5000 0.5000; neighbours 12 O at 2.59 Å
Si ×1 at 0.0000 0.0000 0.0000; neighbours 6 O at 1.83 Å
O ×3 at 0.0000 0.0000 0.5000; neighbours 2 Si at 1.83 Å, 4 Gd at 2.59 Å
Volume 49.0 Å³ per formula unit, formation energy -1331 kJ/mol
Same arrangement of atoms: CsPbCl3, KReO3, RbSmO3, CsUBr3

### Li3CoMnO5
Space group C2/m (No. 12), 40 atoms in the conventional cell
Cell: a = 15.312 Å, b = 2.866 Å, c = 8.178 Å, β = 104.87 °
Li ×4 at 0.8011 0.5000 0.8926; neighbours 6 O at 2.00–2.33 Å
Li ×4 at 0.5852 0.5000 0.2805; neighbours 6 O at 1.98–2.39 Å
Li ×2 at 0.0000 0.5000 0.5000; neighbours 6 O at 1.97–2.22 Å
Li ×2 at 0.0000 0.5000 0.0000; neighbours 6 O at 2.11 Å
Mn ×4 at 0.6979 0.0000 0.5993; neighbours 6 O at 1.82–1.97 Å
Co ×4 at 0.5950 0.5000 0.8272; neighbours 6 O at 1.76–2.38 Å
O ×4 at 0.6149 0.5000 0.5474; neighbours 2 Mn at 1.89 Å, 3 Li at 2.11–2.22 Å, 1 Co at 2.38 Å
O ×4 at 0.8952 0.0000 0.9531; neighbours 1 Co at 1.76 Å, 5 Li at 2.00–2.11 Å
O ×4 at 0.7134 0.0000 0.3672; neighbours 3 Mn at 1.94–1.97 Å, 3 Li at 2.08–2.39 Å
O ×4 at 0.5066 0.0000 0.7437; neighbours 2 Co at 1.97 Å, 4 Li at 1.97–2.12 Å
O ×4 at 0.8042 0.5000 0.1792; neighbours 1 Mn at 1.82 Å, 2 Co at 2.12 Å, 3 Li at 2.12–2.33 Å
Volume 86.7 Å³ per formula unit, formation energy -1830 kJ/mol

### LiBiP2O7
Space group P2_1 (No. 4), 22 atoms in the conventional cell
Cell: a = 4.806 Å, b = 8.629 Å, c = 6.720 Å, β = 99.35 °
Li ×2 at 0.0750 0.4937 0.8215; neighbours 4 O at 1.92–2.03 Å
Bi ×2 at 0.0795 0.8767 0.7132; neighbours 6 O at 2.18–2.59 Å
P ×2 at 0.3855 0.1862 0.0062; neighbours 4 O at 1.50–1.62 Å
P ×2 at 0.5905 0.7808 0.4215; neighbours 4 O at 1.50–1.59 Å
O ×2 at 0.7106 0.2941 0.5428; neighbours 1 P at 1.51 Å, 1 Bi at 2.25 Å
O ×2 at 0.7833 0.6926 0.5910; neighbours 1 P at 1.55 Å, 1 Bi at 2.20 Å
O ×2 at 0.2339 0.0390 0.0372; neighbours 1 P at 1.50 Å, 1 Li at 1.93 Å, 1 Bi at 2.59 Å
O ×2 at 0.2334 0.3365 0.0348; neighbours 1 P at 1.52 Å, 1 Li at 2.03 Å, 1 Bi at 2.46 Å
O ×2 at 0.3088 0.6880 0.8818; neighbours 1 P at 1.54 Å, 1 Li at 2.02 Å, 1 Bi at 2.18 Å
O ×2 at 0.2649 0.4325 0.6040; neighbours 1 P at 1.50 Å, 1 Li at 1.92 Å, 1 Bi at 2.52 Å
O ×2 at 0.4215 0.1726 0.7712; neighbours 2 P at 1.59–1.62 Å
Volume 137.5 Å³ per formula unit, formation energy -2412 kJ/mol